MgMnSb2O6 polymorphs (computed, from a machine-learned potential, ±1.5 kcal/mol)

1) R3, 120.1 Å³ per formula unit, energy above the lowest 0.0 kcal/mol
   Mg: 6 O at 2.13–2.18 Å
   Mn: 6 O at 2.14–2.23 Å
   Sb: 6 O at 1.93–2.38 Å
   O: 2 Sb at 1.93–2.38 Å, 1 Mn at 2.14–2.23 Å, 1 Mg at 2.13–2.18 Å

2) P1, 134.0 Å³ per formula unit, energy above the lowest 30.3 kcal/mol
   Mg: 6 O at 2.00–2.17 Å
   Mn: 4 O at 2.05–2.17 Å
   Sb: 4 to 6 O at 1.96–2.29 Å
   O: 1 to 2 Sb at 1.96–2.29 Å, 1 Mg at 2.00–2.17 Å, 0 to 1 Mn at 2.05–2.17 Å

---

MgMnSb4O12 polymorphs (±3 kcal/mol)

A) P1, 209.8 Å³ per formula unit, energy above the lowest 5.7 kcal/mol
   Mg: 6 O at 2.00–2.22 Å
   Mn: 6 O at 2.05–2.42 Å
   Sb: 6 O at 1.93–2.04 Å
   O: 2 Sb at 1.93–2.04 Å, 0 to 1 Mn at 2.05–2.42 Å, 0 to 1 Mg at 2.00–2.22 Å
B) P1, 206.8 Å³ per formula unit, energy above the lowest 0.0 kcal/mol
   Mg: 6 O at 2.01–2.26 Å
   Mn: 6 O at 2.03–2.50 Å
   Sb: 6 O at 1.88–2.08 Å
   O: 2 Sb at 1.88–2.08 Å, 0 to 1 Mg at 2.01–2.26 Å, 0 to 1 Mn at 2.03–2.50 Å